Relaxed crystal structures (calculated, machine-learned potential, ±5 kJ/mol per atom)

### NaTl2Bi
Space group Fm-3m (No. 225), 16 atoms in the conventional cell
Cell: a = 7.756 Å
Na ×4 at 0.5000 0.5000 0.5000
Tl ×8 at 0.7500 0.2500 0.2500
Bi ×4 at 0.5000 0.0000 0.5000
Volume 116.6 Å³ per formula unit, formation energy -64 kJ/mol

---

### Na2TlBi
Space group Fm-3m (No. 225), 16 atoms in the conventional cell
Cell: a = 7.572 Å
Na ×8 at 0.2500 0.7500 0.7500
Tl ×4 at 0.0000 0.0000 0.5000
Bi ×4 at 0.0000 0.5000 0.5000
Volume 108.5 Å³ per formula unit, formation energy -129 kJ/mol